Crystal structures (calculated, from a machine-learned potential, ±0.05 eV/atom)

BaCr2PO13
Space group P-1 (No. 2), 34 atoms in the conventional cell
Cell: a = 7.592 Å, b = 8.714 Å, c = 9.572 Å, α = 95.31 °, β = 104.78 °, γ = 111.64 °
Ba ×2 at 0.1704 0.2567 0.1660
Cr ×2 at 0.2965 0.3220 0.5534
Cr ×2 at 0.3729 0.6938 0.9918
P ×2 at 0.2028 0.1036 0.7779
O ×2 at 0.0975 0.0927 0.8911
O ×2 at 0.1315 0.9132 0.7022
O ×2 at 0.1442 0.1995 0.6593
O ×2 at 0.4327 0.1792 0.8363
O ×2 at 0.4955 0.5421 0.3318
O ×2 at 0.1739 0.4129 0.4579
O ×2 at 0.3358 0.1976 0.4408
O ×2 at 0.4675 0.7357 0.8602
O ×2 at 0.1899 0.7494 0.9775
O ×2 at 0.3009 0.4961 0.9964
O ×2 at 0.7393 0.2448 0.4432
O ×2 at 0.1338 0.5977 0.2390
O ×2 at 0.2618 0.8916 0.5705
Volume 278.4 Å³ per formula unit, formation energy -1.512 eV/atom

Mg17Al11Tl
Space group Cm (No. 8), 58 atoms in the conventional cell
Cell: a = 10.530 Å, b = 14.849 Å, c = 9.132 Å, β = 125.20 °
Mg ×2 at 0.4952 0.5000 0.6536
Mg ×2 at 0.1027 0.5000 0.2858
Mg ×2 at 0.8427 0.5000 0.3377
Mg ×2 at 0.5032 0.5000 0.0005
Mg ×2 at 0.8071 0.5000 0.7133
Mg ×4 at 0.0392 0.6464 0.0016
Mg ×4 at 0.8425 0.1590 0.3963
Mg ×4 at 0.9404 0.6592 0.5974
Mg ×4 at 0.8319 0.1738 0.0045
Mg ×4 at 0.0148 0.6977 0.3166
Mg ×4 at 0.1983 0.2004 0.6836
Al ×2 at 0.3254 0.5000 0.2011
Al ×4 at 0.7759 0.5908 0.9974
Al ×4 at 0.5965 0.5937 0.3681
Al ×4 at 0.2275 0.5935 0.6288
Al ×4 at 0.6845 0.6828 0.1838
Al ×4 at 0.9978 0.1834 0.8136
Tl ×2 at 0.1255 0.5000 0.8247
Volume 583.4 Å³ per formula unit, formation energy -0.025 eV/atom

NbCo2Sn
Space group P4/mmm (No. 123), 4 atoms in the conventional cell
Cell: a = 3.197 Å, c = 5.807 Å
Nb ×1 at 0.0000 0.0000 0.0000
Co ×2 at 0.5000 0.5000 0.2282
Sn ×1 at 0.0000 0.0000 0.5000
Volume 59.3 Å³ per formula unit, formation energy -0.112 eV/atom
Same arrangement of atoms: Co2NiGa, MnRh2Sb

ZnCr4S8
Space group R3m (No. 160), 39 atoms in the conventional cell
Cell: a = 6.820 Å, c = 16.961 Å
Zn ×3 at 0.6667 0.3333 0.3357
Cr ×3 at 0.0000 0.0000 0.5036
Cr ×9 at 0.8241 0.6481 0.6659
S ×9 at 0.3194 0.1597 0.4168
S ×3 at 0.6667 0.3333 0.5808
S ×3 at 0.3333 0.6667 0.4023
S ×9 at 0.1613 0.3225 0.5876
Volume 227.7 Å³ per formula unit, formation energy -0.722 eV/atom
Same arrangement of atoms: MgCr4S8